Cd2Nb2O7 polymorphs (calculated, machine-learned potential, ±7 meV/atom)

a) Fd-3m, 137.9 Å³ per formula unit, relative energy 3 meV/atom; a = 10.334 Å
   Nb: 6 O at 1.96 Å
   Cd: 8 O at 2.24–2.62 Å
   O: 2 to 4 Cd at 2.24–2.62 Å, 0 to 2 Nb at 1.96 Å
b) R3m, 131.6 Å³ per formula unit, relative energy 48 meV/atom; a = 7.182 Å, c = 17.678 Å
   Nb: 7 O at 1.88–2.28 Å
   Cd: 6 to 7 O at 2.14–2.58 Å
   O: 0 to 4 Nb at 1.88–2.28 Å, 0 to 4 Cd at 2.14–2.58 Å
c) Ima2, 138.5 Å³ per formula unit, relative energy 0 meV/atom; a = 7.295 Å, b = 10.358 Å, c = 7.335 Å
   Nb: 6 O at 1.88–2.07 Å
   Cd: 5 to 6 O at 2.24–2.61 Å
   O: 0 to 2 Nb at 1.88–2.07 Å, 0 to 4 Cd at 2.24–2.61 Å


Mg14NbCd polymorphs (±2 kcal/mol)

A) P-6m2, 346.2 Å³ per formula unit, relative energy 0.0 kcal/mol; a = 6.301 Å, c = 10.069 Å
   Mg: 10 to 12 Mg at 3.04–3.26 Å, 0 to 2 Nb at 3.04–3.15 Å, 0 to 2 Cd at 3.10–3.15 Å
   Nb: 12 Mg at 3.04–3.15 Å
   Cd: 12 Mg at 3.10–3.15 Å

B) Amm2, 346.7 Å³ per formula unit, relative energy 0.8 kcal/mol; a = 10.066 Å, b = 6.307 Å, c = 10.921 Å
   Mg: 8 to 12 Mg at 3.05–3.24 Å, 0 to 2 Nb at 3.01–3.18 Å, 0 to 2 Cd at 3.04–3.17 Å
   Nb: 10 Mg at 3.01–3.18 Å, 2 Cd at 3.15 Å
   Cd: 10 Mg at 3.04–3.17 Å, 2 Nb at 3.15 Å


Nd3Cd polymorphs (±3 kJ/mol)

a) I4/mmm, 115.6 Å³ per formula unit, energy above the lowest 6.7 kJ/mol; a = 4.808 Å, c = 10.005 Å
   Nd (0.000, 0.500, 0.250): 14 Nd at 3.40–5.00 Å, 4 Cd at 3.47 Å
   Nd (0.000, 0.000, 0.500): 4 Cd at 3.40 Å, 12 Nd at 3.47–4.81 Å
   Cd (0.000, 0.000, 0.000): 12 Nd at 3.40–3.47 Å
b) P6_3/mmc, 116.6 Å³ per formula unit, energy above the lowest 0.0 kJ/mol; a = 6.971 Å, c = 5.539 Å
   Nd (0.347, 0.174, 0.750): 12 Nd at 3.34–4.82 Å, 4 Cd at 3.37–3.49 Å
   Cd (0.667, 0.333, 0.250): 12 Nd at 3.37–3.49 Å


Nd4ACd (F-43m), A = Ni, Pd and Pt (±5 kJ/mol per atom)

compound	a (Å)	formation energy (kJ/mol)
Nd4NiCd	13.723	-154
Nd4PdCd	13.910	-240
Nd4PtCd	13.921	-317


NdCd3 polymorphs (±0.6 kcal/mol)

a) P6_3/mmc, 95.4 Å³ per formula unit, energy above the lowest 1.1 kcal/mol; a = 6.680 Å, c = 4.935 Å
   Nd (0.667, 0.333, 0.250): 12 Cd at 3.19–3.34 Å, 8 Nd at 4.58–4.94 Å
   Cd (0.842, 0.158, 0.750): 8 Cd at 3.07–3.51 Å, 4 Nd at 3.19–3.34 Å
b) Fm-3m, 92.3 Å³ per formula unit, energy above the lowest 0.0 kcal/mol; a = 7.173 Å
   Nd (0.500, 0.000, 0.500): 14 Cd at 3.11–3.59 Å
   Cd (0.750, 0.750, 0.250): 10 Cd at 3.11–3.59 Å, 4 Nd at 3.11 Å
   Cd (0.500, 0.000, 0.000): 8 Cd at 3.11 Å, 6 Nd at 3.59 Å


Mg14CdNiO16 polymorphs (±7 meV/atom)

a) P4/mmm, 302.3 Å³ per formula unit, relative energy 0 meV/atom
   Mg: 6 O at 1.99–2.16 Å
   Cd: 6 O at 2.12–2.24 Å
   Ni: 6 O at 2.10–2.12 Å
   O: 4 to 6 Mg at 1.99–2.16 Å, 0 to 2 Ni at 2.10–2.12 Å, 0 to 2 Cd at 2.12–2.24 Å

b) Pmmm, 302.3 Å³ per formula unit, relative energy 0 meV/atom
   Mg: 6 O at 1.99–2.16 Å
   Cd: 6 O at 2.12–2.23 Å
   Ni: 6 O at 2.00–2.14 Å
   O: 4 to 6 Mg at 1.99–2.16 Å, 0 to 2 Ni at 2.00–2.14 Å, 0 to 2 Cd at 2.12–2.23 Å


LiNiCd2 polymorphs

a) P4/mmm, 61.9 Å³ per formula unit, relative energy 26 meV/atom; a = 4.427 Å, c = 3.157 Å
   Li (0.500, 0.500, 0.500): 8 Cd at 2.72 Å, 4 Ni at 3.13 Å, 2 Li at 3.16 Å
   Cd (0.500, 0.000, 0.000): 4 Li at 2.72 Å, 4 Ni at 2.72 Å, 6 Cd at 3.13–3.16 Å
   Ni (0.000, 0.000, 0.500): 8 Cd at 2.72 Å, 4 Li at 3.13 Å

b) Fm-3m, 62.1 Å³ per formula unit, relative energy 0 meV/atom; a = 6.285 Å
   Li (0.000, 0.000, 0.000): 8 Cd at 2.72 Å, 6 Ni at 3.14 Å
   Cd (0.250, 0.750, 0.750): 4 Ni at 2.72 Å, 4 Li at 2.72 Å, 6 Cd at 3.14 Å
   Ni (0.000, 0.500, 0.000): 8 Cd at 2.72 Å, 6 Li at 3.14 Å


Mg6NiCd polymorphs (±1.2 kcal/mol)

A) Amm2, 156.5 Å³ per formula unit, relative energy 0.0 kcal/mol; a = 4.811 Å, b = 6.190 Å, c = 10.512 Å
   Mg (0.500, 0.252, 0.086): 8 Mg at 2.99–3.12 Å, 2 Ni at 2.99–3.11 Å, 2 Cd at 3.05 Å
   Mg (0.000, 0.238, 0.911): 8 Mg at 2.90–3.24 Å, 2 Ni at 2.95 Å, 2 Cd at 3.01 Å
   Mg (0.000, 0.500, 0.174): 10 Mg at 2.90–3.20 Å, 2 Ni at 2.91 Å
   Mg (0.000, 0.500, 0.667): 2 Cd at 2.98 Å, 10 Mg at 2.99–3.10 Å
   Cd (0.500, 0.500, 0.835): 10 Mg at 2.98–3.05 Å, 2 Ni at 3.10 Å
   Ni (0.500, 0.500, 0.330): 10 Mg at 2.91–3.11 Å, 2 Cd at 3.10 Å

B) Amm2, 156.7 Å³ per formula unit, relative energy 0.1 kcal/mol; a = 4.855 Å, b = 6.129 Å, c = 10.533 Å
   Mg (0.500, 0.749, 0.086): 2 Ni at 2.98–3.11 Å, 2 Cd at 2.99 Å, 8 Mg at 3.00–3.08 Å
   Mg (0.500, 0.500, 0.835): 10 Mg at 3.01–3.05 Å, 2 Ni at 3.07 Å
   Mg (0.000, 0.764, 0.908): 8 Mg at 2.89–3.24 Å, 2 Ni at 2.90 Å, 2 Cd at 2.91–3.18 Å
   Mg (0.000, 0.500, 0.666): 10 Mg at 3.00–3.08 Å, 2 Cd at 3.06 Å
   Cd (0.000, 0.500, 0.168): 10 Mg at 2.91–3.18 Å, 2 Ni at 3.06 Å
   Ni (0.500, 0.500, 0.344): 10 Mg at 2.90–3.11 Å, 2 Cd at 3.06 Å


Mg14NiCd polymorphs (±10 kJ/mol)

a) Amm2, 338.4 Å³ per formula unit, relative energy 1.9 kJ/mol; a = 9.963 Å, b = 6.314 Å, c = 10.759 Å
   Mg: 8 to 12 Mg at 2.98–3.28 Å, 0 to 1 Ni at 2.86–2.93 Å, 0 to 2 Cd at 2.92–3.23 Å
   Cd: 10 Mg at 2.92–3.23 Å, 2 Ni at 3.16 Å
   Ni: 8 Mg at 2.86–2.93 Å, 2 Cd at 3.16 Å
b) P-6m2, 335.7 Å³ per formula unit, relative energy 0.0 kJ/mol; a = 6.234 Å, c = 9.975 Å
   Mg: 10 to 12 Mg at 3.01–3.22 Å, 0 to 2 Ni at 2.95–3.12 Å, 0 to 2 Cd at 3.12–3.13 Å
   Cd: 12 Mg at 3.12–3.13 Å
   Ni: 12 Mg at 2.95–3.12 Å


Coordination of Cd by O alone, 1257 crystal sites

neighbours  share
6           59%
5           15%
4           15%
8           5%
7           4%
other       2%